Crystal structures (calculated, ±3 kJ/mol per atom)

### LiNd6B3O14
Space group P2_1/c (No. 14), 96 atoms in the conventional cell
Cell: a = 8.621 Å, b = 15.867 Å, c = 12.230 Å, β = 132.04 °
Li ×4 at 0.6049 0.6142 0.9387; neighbours 4 O at 2.01–2.23 Å
Nd ×4 at 0.9428 0.8234 0.8053; neighbours 7 O at 2.28–2.50 Å
Nd ×4 at 0.5135 0.3258 0.5472; neighbours 8 O at 2.32–3.18 Å
Nd ×4 at 0.6593 0.3579 0.9238; neighbours 8 O at 2.30–2.93 Å
Nd ×4 at 0.8368 0.5143 0.7832; neighbours 7 O at 2.32–2.49 Å
Nd ×4 at 0.2668 0.5046 0.5653; neighbours 7 O at 2.34–2.49 Å
Nd ×4 at 0.0917 0.6642 0.6720; neighbours 8 O at 2.27–3.03 Å
B ×4 at 0.9583 0.8272 0.5288; neighbours 3 O at 1.37 Å
B ×4 at 0.7020 0.0001 0.6434; neighbours 3 O at 1.37–1.39 Å
B ×4 at 0.5413 0.6941 0.7247; neighbours 3 O at 1.38–1.40 Å
O ×4 at 0.6113 0.7536 0.6821; neighbours 1 B at 1.40 Å, 3 Nd at 2.41–2.56 Å
O ×4 at 0.8078 0.4642 0.1055; neighbours 1 B at 1.39 Å, 3 Nd at 2.37–3.03 Å
O ×4 at 0.5672 0.4208 0.7179; neighbours 4 Nd at 2.30–2.40 Å
O ×4 at 0.6423 0.9170 0.6141; neighbours 1 B at 1.37 Å, 1 Li at 2.01 Å, 2 Nd at 2.50 Å
O ×4 at 0.9853 0.9102 0.5118; neighbours 1 B at 1.38 Å, 3 Nd at 2.47–2.73 Å
O ×4 at 0.8592 0.7999 0.5750; neighbours 1 B at 1.37 Å, 1 Li at 2.13 Å, 3 Nd at 2.42–3.18 Å
O ×4 at 0.6619 0.4497 0.2136; neighbours 1 B at 1.37 Å, 1 Li at 2.01 Å, 2 Nd at 2.40–2.45 Å
O ×4 at 0.7957 0.5987 0.6044; neighbours 4 Nd at 2.32–2.41 Å
O ×4 at 0.9744 0.9114 0.9669; neighbours 4 Nd at 2.28–2.36 Å
O ×4 at 0.7884 0.4149 0.6232; neighbours 4 Nd at 2.32–2.39 Å
O ×4 at 0.7780 0.2329 0.6189; neighbours 4 Nd at 2.27–2.39 Å
O ×4 at 0.5476 0.2213 0.7210; neighbours 1 B at 1.38 Å, 1 Li at 2.23 Å, 3 Nd at 2.55–2.93 Å
O ×4 at 0.5520 0.6110 0.6979; neighbours 1 B at 1.38 Å, 3 Nd at 2.46–2.84 Å
O ×4 at 0.0516 0.7672 0.5072; neighbours 1 B at 1.38 Å, 3 Nd at 2.43–2.49 Å
Volume 310.6 Å³ per formula unit, formation energy -7978 kJ/mol

---

### Li3NiB5O10
Space group P-1 (No. 2), 38 atoms in the conventional cell
Cell: a = 6.596 Å, b = 6.762 Å, c = 9.125 Å, α = 82.14 °, β = 69.02 °, γ = 65.68 °
Li ×2 at 0.2862 0.4462 0.2502; neighbours 6 O at 1.93–2.46 Å
Li ×2 at 0.8090 0.0537 0.1621; neighbours 5 O at 1.98–2.19 Å
Li ×2 at 0.9893 0.2302 0.4630; neighbours 5 O at 1.87–2.45 Å
Ni ×2 at 0.2300 0.5036 0.8808; neighbours 5 O at 1.99–2.06 Å
B ×2 at 0.3175 0.8017 0.0650; neighbours 3 O at 1.32–1.41 Å
B ×2 at 0.4168 0.8886 0.2881; neighbours 4 O at 1.44–1.50 Å
B ×2 at 0.3766 0.7383 0.5573; neighbours 3 O at 1.33–1.38 Å
B ×2 at 0.1848 0.1770 0.1406; neighbours 3 O at 1.34–1.40 Å
B ×2 at 0.7658 0.7235 0.3868; neighbours 3 O at 1.31–1.42 Å
O ×2 at 0.3537 0.6877 0.9453; neighbours 1 B at 1.32 Å, 2 Li at 1.98–2.30 Å, 1 Ni at 1.99 Å
O ×2 at 0.2789 0.8558 0.4455; neighbours 2 B at 1.38–1.44 Å, 2 Li at 1.95–2.45 Å
O ×2 at 0.4346 0.7371 0.1737; neighbours 2 B at 1.39–1.50 Å, 1 Ni at 2.06 Å, 1 Li at 2.46 Å
O ×2 at 0.2298 0.6970 0.6900; neighbours 1 B at 1.33 Å, 1 Ni at 2.03 Å, 2 Li at 2.18–2.22 Å
O ×2 at 0.1180 0.3821 0.0917; neighbours 1 B at 1.34 Å, 2 Ni at 1.99–2.03 Å, 1 Li at 2.29 Å
O ×2 at 0.6608 0.8399 0.2747; neighbours 2 B at 1.41–1.47 Å, 1 Li at 2.03 Å
O ×2 at 0.0105 0.3292 0.6363; neighbours 1 B at 1.31 Å, 2 Li at 1.87–1.93 Å
O ×2 at 0.7003 0.8852 0.7513; neighbours 2 B at 1.37–1.46 Å, 2 Li at 2.20 Å
O ×2 at 0.6156 0.6734 0.5288; neighbours 2 B at 1.38–1.42 Å, 1 Li at 2.28 Å
O ×2 at 0.8433 0.9803 0.9256; neighbours 2 B at 1.40 Å, 2 Li at 2.06–2.19 Å
Volume 173.1 Å³ per formula unit, formation energy -4568 kJ/mol

---

### LiNiBO3
Space group P-6 (No. 174), 18 atoms in the conventional cell
Cell: a = 7.950 Å, c = 3.016 Å
Li ×3 at 0.6072 0.9663 0.0000; neighbours 4 O at 1.92–1.97 Å
Ni ×3 at 0.9675 0.2841 0.5000; neighbours 5 O at 1.97–2.06 Å
B ×1 at 0.6667 0.3333 0.0000; neighbours 3 O at 1.37 Å
B ×1 at 0.3333 0.6667 0.5000; neighbours 3 O at 1.38 Å
B ×1 at 0.0000 0.0000 0.0000; neighbours 3 O at 1.38 Å
O ×3 at 0.4353 0.8667 0.5000; neighbours 1 B at 1.38 Å, 2 Li at 1.92 Å, 1 Ni at 1.97 Å
O ×3 at 0.4682 0.2176 0.0000; neighbours 1 B at 1.37 Å, 1 Li at 1.97 Å, 2 Ni at 2.03 Å
O ×3 at 0.8001 0.8867 0.0000; neighbours 1 B at 1.38 Å, 1 Li at 1.93 Å, 2 Ni at 2.06 Å
Volume 55.0 Å³ per formula unit, formation energy -1256 kJ/mol
Same arrangement of atoms: LiCdBO3, LiCuBO3

---

### Li4NiB2O6
Space group Pnnm (No. 58), 26 atoms in the conventional cell
Cell: a = 7.709 Å, b = 9.150 Å, c = 3.201 Å
Li ×4 at 0.8283 0.4439 0.0000; neighbours 5 O at 1.87–2.25 Å
Li ×4 at 0.9938 0.2955 0.5000; neighbours 4 O at 1.85–1.98 Å
Ni ×2 at 0.5000 0.5000 0.5000; neighbours 6 O at 2.10–2.34 Å
B ×4 at 0.2329 0.3013 0.0000; neighbours 3 O at 1.35–1.42 Å
O ×4 at 0.3847 0.3882 0.0000; neighbours 1 B at 1.42 Å, 2 Li at 1.88–2.25 Å, 2 Ni at 2.10 Å
O ×4 at 0.7455 0.3492 0.5000; neighbours 1 B at 1.38 Å, 3 Li at 1.93–1.98 Å, 1 Ni at 2.34 Å
O ×4 at 0.0768 0.3677 0.0000; neighbours 1 B at 1.35 Å, 4 Li at 1.85–2.04 Å
Volume 112.9 Å³ per formula unit, formation energy -2921 kJ/mol

---

### Li2Ni3B3O9
Space group P1 (No. 1), 34 atoms in the conventional cell
Cell: a = 5.968 Å, b = 7.896 Å, c = 7.931 Å, α = 60.26 °, β = 87.88 °, γ = 86.23 °
Li ×1 at 0.7584 0.3177 0.7157; neighbours 4 O at 1.87–1.96 Å
Li ×1 at 0.2575 0.7177 0.9815; neighbours 4 O at 1.88–1.97 Å
Li ×1 at 0.2514 0.9625 0.3081; neighbours 4 O at 1.90–1.98 Å
Li ×1 at 0.7578 0.9694 0.3029; neighbours 4 O at 1.90–2.00 Å
Ni ×1 at 0.9793 0.0145 0.6345; neighbours 5 O at 1.80–2.09 Å
Ni ×1 at 0.4777 0.0266 0.6177; neighbours 5 O at 1.93–2.13 Å
Ni ×1 at 0.0421 0.6012 0.3744; neighbours 5 O at 2.00–2.10 Å
Ni ×1 at 0.5388 0.6124 0.3619; neighbours 5 O at 1.97–2.11 Å
Ni ×1 at 0.9681 0.3796 0.0173; neighbours 5 O at 1.96–2.08 Å
Ni ×1 at 0.4750 0.3655 0.0080; neighbours 5 O at 1.81–2.04 Å
B ×1 at 0.7478 0.6715 0.6660; neighbours 3 O at 1.36–1.39 Å
B ×1 at 0.2524 0.6682 0.6650; neighbours 3 O at 1.35–1.39 Å
B ×1 at 0.9979 0.0068 0.0051; neighbours 3 O at 1.34–1.43 Å
B ×1 at 0.4974 0.9978 0.0054; neighbours 3 O at 1.33–1.42 Å
B ×1 at 0.2422 0.3282 0.3252; neighbours 3 O at 1.38 Å
B ×1 at 0.7467 0.3319 0.3343; neighbours 3 O at 1.36–1.40 Å
O ×1 at 0.5185 0.2034 0.9087; neighbours 1 B at 1.42 Å, 1 Ni at 1.81 Å, 1 Li at 1.96 Å
O ×1 at 0.9758 0.2020 0.9113; neighbours 1 B at 1.34 Å, 1 Li at 1.87 Å, 1 Ni at 1.96 Å
O ×1 at 0.7123 0.2239 0.5351; neighbours 1 B at 1.40 Å, 1 Li at 1.95 Å, 2 Ni at 2.01–2.09 Å
O ×1 at 0.1889 0.2234 0.5197; neighbours 1 B at 1.38 Å, 2 Ni at 1.95–2.13 Å
O ×1 at 0.7073 0.5506 0.8579; neighbours 1 B at 1.36 Å, 2 Ni at 1.97–2.00 Å
O ×1 at 0.2267 0.5519 0.8637; neighbours 1 B at 1.38 Å, 2 Ni at 1.96–2.05 Å, 1 Li at 1.97 Å
O ×1 at 0.0012 0.9103 0.8930; neighbours 1 B at 1.43 Å, 1 Ni at 1.80 Å, 1 Li at 1.96 Å
O ×1 at 0.4585 0.9185 0.8954; neighbours 1 B at 1.33 Å, 1 Li at 1.88 Å, 1 Ni at 1.93 Å
O ×1 at 0.2314 0.2444 0.2088; neighbours 1 B at 1.38 Å, 1 Li at 1.96 Å, 2 Ni at 2.02–2.06 Å
O ×1 at 0.7132 0.2483 0.2198; neighbours 1 B at 1.39 Å, 1 Li at 1.96 Å, 2 Ni at 2.04–2.08 Å
O ×1 at 0.7795 0.5963 0.5431; neighbours 1 B at 1.37 Å, 1 Li at 1.94 Å, 2 Ni at 2.01 Å
O ×1 at 0.2874 0.5978 0.5415; neighbours 1 B at 1.35 Å, 2 Ni at 2.00 Å
O ×1 at 0.2408 0.8692 0.5908; neighbours 1 B at 1.39 Å, 1 Li at 1.98 Å, 2 Ni at 2.00–2.03 Å
O ×1 at 0.7546 0.8725 0.5884; neighbours 1 B at 1.39 Å, 2 Ni at 1.96–2.06 Å, 1 Li at 2.00 Å
O ×1 at 0.3086 0.5170 0.2464; neighbours 1 B at 1.38 Å, 1 Li at 1.92 Å, 2 Ni at 2.05–2.10 Å
O ×1 at 0.8166 0.5169 0.2514; neighbours 1 B at 1.36 Å, 2 Ni at 2.02–2.11 Å
O ×1 at 0.0200 0.8909 0.2008; neighbours 1 B at 1.36 Å, 2 Li at 1.90–1.94 Å, 1 Ni at 2.00 Å
O ×1 at 0.5182 0.8994 0.2017; neighbours 1 B at 1.36 Å, 2 Li at 1.90–1.93 Å, 1 Ni at 1.97 Å
Volume 161.9 Å³ per formula unit, formation energy -3227 kJ/mol

---

### LiNiBO3
Space group P-1 (No. 2), 12 atoms in the conventional cell
Cell: a = 4.824 Å, b = 5.073 Å, c = 5.746 Å, α = 93.90 °, β = 113.00 °, γ = 116.66 °
Li ×2 at 0.4468 0.3897 0.6794; neighbours 4 O at 1.85–2.01 Å
Ni ×2 at 0.1747 0.7630 0.7511; neighbours 5 O at 1.99–2.10 Å
B ×2 at 0.8092 0.0941 0.7464; neighbours 3 O at 1.37–1.39 Å
O ×2 at 0.0064 0.3135 0.6578; neighbours 1 B at 1.38 Å, 1 Li at 1.93 Å, 2 Ni at 1.99–2.10 Å
O ×2 at 0.6244 0.1609 0.8506; neighbours 1 B at 1.39 Å, 1 Li at 1.85 Å, 2 Ni at 2.01–2.03 Å
O ×2 at 0.7648 0.8051 0.7102; neighbours 1 B at 1.37 Å, 2 Li at 1.91–2.01 Å, 1 Ni at 2.01 Å
Volume 55.3 Å³ per formula unit, formation energy -1244 kJ/mol